# Relaxed crystal structures (calculated, ±1.2 kcal/mol per atom)

### KBaSmMnO6
Space group P4_2/mmc (No. 131), 20 atoms in the conventional cell
Cell: a = 5.809 Å, c = 8.223 Å
K ×2 at 0.5000 0.5000 0.2500; neighbours 12 O at 2.91–2.94 Å
Ba ×2 at 0.0000 0.0000 0.7500; neighbours 12 O at 2.88–2.91 Å
Sm ×2 at 0.0000 0.5000 0.0000; neighbours 6 O at 2.24 Å
Mn ×2 at 0.0000 0.5000 0.5000; neighbours 6 O at 1.86 Å
O ×4 at 0.0000 0.5000 0.7265; neighbours 1 Mn at 1.86 Å, 1 Sm at 2.25 Å, 2 K at 2.91 Å, 2 Ba at 2.91 Å
O ×8 at 0.2666 0.7777 0.0000; neighbours 1 Mn at 1.87 Å, 1 Sm at 2.24 Å, 2 Ba at 2.88 Å, 2 K at 2.94 Å
Volume 138.8 Å³ per formula unit, formation energy -529 kcal/mol

### AlCrN2
Space group Pbca (No. 61), 64 atoms in the conventional cell
Cell: a = 5.120 Å, b = 10.405 Å, c = 12.904 Å
Al ×8 at 0.1948 0.0430 0.1908; neighbours 4 N at 1.82–1.90 Å
Al ×8 at 0.3571 0.2857 0.0657; neighbours 4 N at 1.85–1.97 Å
Cr ×8 at 0.2116 0.9709 0.4433; neighbours 4 N at 1.93–2.00 Å, 1 Cr at 2.48 Å
Cr ×8 at 0.4198 0.3207 0.3032; neighbours 6 N at 1.98–2.37 Å, 1 Cr at 2.48 Å
N ×8 at 0.1318 0.4644 0.3012; neighbours 2 Al at 1.86 Å, 3 Cr at 2.00–2.29 Å
N ×8 at 0.2229 0.2883 0.4447; neighbours 2 Al at 1.87 Å, 2 Cr at 1.93–2.11 Å
N ×8 at 0.1629 0.4479 0.0790; neighbours 2 Al at 1.90–1.97 Å, 3 Cr at 1.95–2.37 Å
N ×8 at 0.2426 0.2167 0.1902; neighbours 2 Al at 1.82–1.85 Å, 2 Cr at 1.98–2.03 Å
Volume 43.0 Å³ per formula unit, formation energy -68 kcal/mol